Mg14CdSnO16 polymorphs (calculated, machine-learned potential, ±5 kcal/mol)

1) Pmmm, 322.7 Å³ per formula unit, relative energy 13.1 kcal/mol; a = 4.333 Å, b = 8.622 Å, c = 8.638 Å
   Mg: 6 O at 1.96–2.25 Å
   Cd: 6 O at 2.11–2.31 Å
   Sn: 6 O at 2.17–2.35 Å
   O: 4 to 6 Mg at 1.96–2.25 Å, 0 to 2 Sn at 2.17–2.35 Å, 0 to 2 Cd at 2.11–2.31 Å

2) Pm, 319.5 Å³ per formula unit, relative energy 0.0 kcal/mol; a = 4.375 Å, b = 8.545 Å, c = 8.546 Å, β = 90.1 °
   Mg: 6 O at 1.99–2.28 Å
   Cd: 6 O at 2.19–2.23 Å
   Sn: 6 O at 1.97–2.41 Å
   O: 4 to 6 Mg at 1.99–2.28 Å, 0 to 2 Sn at 1.97–2.41 Å, 0 to 2 Cd at 2.19–2.23 Å